Polymorphs of CaH2SiO4 (calculated, from a machine-learned potential, ±7 meV/atom)

1) Fdd2, 81.5 Å³ per formula unit, relative energy 0 meV/atom; a = 11.037 Å, b = 19.770 Å, c = 5.978 Å
   Ca: 8 O at 2.29–2.76 Å
   Si: 4 O at 1.59–1.67 Å
   H: 1 O at 0.99–1.00 Å
   O: 0 to 2 Si at 1.59–1.67 Å, 2 Ca at 2.29–2.76 Å, 0 to 2 H at 0.99–1.00 Å

2) Cc, 89.7 Å³ per formula unit, relative energy 102 meV/atom; a = 4.010 Å, b = 20.712 Å, c = 8.815 Å, β = 101.3 °
   Ca: 6 O at 2.16–3.01 Å
   Si: 4 O at 1.57–1.68 Å
   H: 1 O at 0.97–1.02 Å
   O: 0 to 2 Si at 1.57–1.68 Å, 1 to 2 Ca at 2.16–3.01 Å, 0 to 2 H at 0.97–1.02 Å

3) P1, 79.5 Å³ per formula unit, relative energy 344 meV/atom; a = 2.988 Å, b = 10.186 Å, c = 10.451 Å, α = 90.6 °, β = 90.3 °, γ = 90.8 °
   Ca: 5 to 8 O at 2.26–3.10 Å
   Si: 3 to 4 O at 1.58–1.79 Å
   H: 1 O at 0.97–1.02 Å
   O: 0 to 2 Si at 1.58–1.79 Å, 0 to 3 Ca at 2.26–3.10 Å, 0 to 1 O at 1.48 Å, 0 to 2 H at 0.97–1.02 Å

---

Polymorphs of Ca5HSi2O9F (±12 kJ/mol)

A) P2_1, 226.1 Å³ per formula unit, relative energy 48.0 kJ/mol; a = 6.949 Å, b = 9.899 Å, c = 6.995 Å, β = 110.0 °
   Ca: 0 to 1 F at 2.19–2.23 Å, 0 to 1 H at 2.24–2.50 Å, 5 to 8 O at 2.22–3.08 Å
   Si: 3 to 5 O at 1.63–2.02 Å, 1 Si at 2.56 Å, 0 to 1 H at 1.59 Å
   H: 1 Si at 1.59 Å, 3 Ca at 2.24–2.50 Å
   O: 0 to 2 Si at 1.63–2.02 Å, 2 to 5 Ca at 2.22–3.08 Å, 0 to 1 O at 1.50–1.51 Å
   F: 3 Ca at 2.19–2.23 Å
B) P2_1, 240.0 Å³ per formula unit, relative energy 0.0 kJ/mol; a = 7.002 Å, b = 9.602 Å, c = 7.766 Å, β = 113.2 °
   Ca: 0 to 1 F at 2.25–2.56 Å, 0 to 1 H at 2.29 Å, 5 to 6 O at 2.20–2.96 Å
   Si: 3 O at 1.61–1.76 Å, 0 to 1 H at 1.48 Å
   H: 1 Si at 1.48 Å, 1 Ca at 2.29 Å
   O: 0 to 2 Si at 1.61–1.76 Å, 2 to 4 Ca at 2.20–2.96 Å, 0 to 1 O at 1.51 Å
   F: 4 Ca at 2.25–2.56 Å

---

Ca2AH6, A = Fe, Ru and Os, space group Fm-3m (No. 225) (±0.05 eV per atom)

compound  a (Å)  volume per formula unit (Å³)  A–H distance (Å)  formation energy (eV per formula unit)
Ca2FeH6   6.970  84.6                          1.60              −5.04
Ca2RuH6   7.155  91.6                          1.70              −5.82
Ca2OsH6   7.178  92.5                          1.71              −5.63

---

Crystal structures (±5 kJ/mol per atom)

### Ca2Mn7H12Si10O35
Space group P1 (No. 1), 66 atoms in the conventional cell
Cell: a = 8.825 Å, b = 8.908 Å, c = 9.225 Å, α = 86.18 °, β = 83.73 °, γ = 84.62 °
Ca: neighbours 7 O at 2.29–2.77 Å
Mn: neighbours 5 to 6 O at 2.05–2.38 Å
Si: neighbours 4 O at 1.58–1.67 Å
H: neighbours 1 O at 0.96–0.98 Å
O: neighbours 0 to 2 Si at 1.58–1.67 Å, 0 to 3 Mn at 2.05–2.38 Å, 0 to 2 H at 0.96–0.98 Å, 0 to 1 Ca at 2.29–2.77 Å
Volume 716.6 Å³ per formula unit, formation energy −15615 kJ/mol

### CaMnHSiO5
Space group P2_12_12_1 (No. 19), 36 atoms in the conventional cell
Cell: a = 5.822 Å, b = 7.207 Å, c = 8.698 Å
Ca ×4; neighbours 8 O at 2.29–2.60 Å
Mn ×4; neighbours 6 O at 1.85–2.16 Å
Si ×4; neighbours 4 O at 1.62–1.66 Å
H ×4; neighbours 1 O at 1.01 Å
O ×4; neighbours 1 Si at 1.63 Å, 1 Mn at 2.04 Å, 2 Ca at 2.42–2.52 Å
O ×4; neighbours 2 Mn at 1.85–1.87 Å, 1 Ca at 2.29 Å
O ×4; neighbours 1 Si at 1.63 Å, 2 Mn at 2.13–2.16 Å, 1 Ca at 2.43 Å
O ×4; neighbours 1 H at 1.01 Å, 1 Si at 1.66 Å, 2 Ca at 2.49–2.60 Å
O ×4; neighbours 1 Si at 1.62 Å, 1 Mn at 2.05 Å, 2 Ca at 2.47–2.54 Å
Volume 91.3 Å³ per formula unit, formation energy −2312 kJ/mol

### Ca2Mn2H8Si4O17
Space group C2 (No. 5), 66 atoms in the conventional cell
Cell: a = 9.054 Å, b = 6.096 Å, c = 11.957 Å, β = 91.87 °
Ca ×4; neighbours 7 O at 2.31–2.60 Å
Mn ×4; neighbours 6 O at 1.91–2.14 Å
Si ×4; neighbours 4 O at 1.62–1.64 Å
Si ×4; neighbours 4 O at 1.59–1.65 Å
H ×4; neighbours 1 O at 1.00 Å
H ×4; neighbours 1 O at 0.97 Å
H ×4; neighbours 1 O at 0.98 Å
H ×4; neighbours 1 O at 0.97 Å
O ×4; neighbours 1 Si at 1.62 Å, 2 Mn at 2.14 Å, 1 Ca at 2.55 Å
O ×4; neighbours 2 Si at 1.64 Å, 1 Ca at 2.60 Å
O ×4; neighbours 1 Si at 1.63 Å, 1 Mn at 1.91 Å, 1 Ca at 2.49 Å
O ×4; neighbours 1 Si at 1.63 Å, 1 Mn at 1.91 Å, 1 Ca at 2.49 Å
O ×2; neighbours 2 Si at 1.60 Å
O ×4; neighbours 1 Si at 1.59 Å, 1 Ca at 2.31 Å
O ×4; neighbours 1 H at 1.00 Å, 1 Si at 1.65 Å, 1 Ca at 2.41 Å
O ×4; neighbours 1 H at 0.97 Å, 2 Mn at 1.96 Å
O ×4; neighbours 2 H at 0.97 Å, 1 Ca at 2.37 Å
Volume 329.8 Å³ per formula unit, formation energy −7407 kJ/mol